Relaxed crystal structure (calculated, ±0.05 eV/atom)

### B9N4H11
Space group P2_1/c (No. 14), 96 atoms in the conventional cell
Cell: a = 8.038 Å, b = 5.825 Å, c = 18.979 Å, β = 95.68 °
B ×4 at 0.4213 0.2552 0.1959; neighbours 2 H at 1.18–1.29 Å, 4 B at 1.74–1.92 Å
B ×4 at 0.5482 0.1876 0.1297; neighbours 3 H at 1.18–1.38 Å, 3 B at 1.72–1.75 Å
B ×4 at 0.4283 0.2465 0.0499; neighbours 2 H at 1.18–1.29 Å, 4 B at 1.75–1.90 Å
B ×4 at 0.2132 0.1072 0.0445; neighbours 1 H at 1.18 Å, 1 N at 1.50 Å, 3 B at 1.74–1.90 Å
B ×4 at 0.2041 0.1141 0.1810; neighbours 2 N at 1.46 Å, 3 B at 1.74–1.92 Å
B ×4 at 0.4340 0.4379 0.1229; neighbours 1 H at 1.18 Å, 5 B at 1.72–1.81 Å
B ×4 at 0.2445 0.3964 0.0648; neighbours 1 H at 1.19 Å, 5 B at 1.74–1.83 Å
B ×4 at 0.0889 0.2508 0.1043; neighbours 1 H at 1.18 Å, 1 N at 1.64 Å, 4 B at 1.74–1.83 Å
B ×4 at 0.2394 0.4012 0.1609; neighbours 1 H at 1.19 Å, 5 B at 1.74–1.83 Å
H ×4 at 0.4769 0.2779 0.2554; neighbours 1 B at 1.18 Å
H ×4 at 0.6924 0.1458 0.1379; neighbours 1 B at 1.18 Å
H ×4 at 0.4935 0.2721 0.9974; neighbours 1 B at 1.18 Å
H ×4 at 0.1623 0.0219 0.9902; neighbours 1 B at 1.18 Å
H ×4 at 0.1007 0.8544 0.1091; neighbours 1 N at 1.02 Å
H ×4 at 0.5022 0.6183 0.1256; neighbours 1 B at 1.18 Å
H ×4 at 0.2072 0.5456 0.0236; neighbours 1 B at 1.19 Å
H ×4 at 0.9428 0.2753 0.0975; neighbours 1 B at 1.18 Å
H ×4 at 0.1978 0.5508 0.1980; neighbours 1 B at 1.19 Å
H ×4 at 0.4733 0.0500 0.0767; neighbours 2 B at 1.29–1.38 Å
H ×4 at 0.4681 0.0556 0.1758; neighbours 2 B at 1.29–1.37 Å
N ×4 at 0.1416 0.2031 0.3518; neighbours 1 N at 1.13 Å
N ×4 at 0.1424 0.1198 0.2979; neighbours 2 N at 1.13–1.23 Å
N ×4 at 0.1359 0.0112 0.2424; neighbours 1 N at 1.23 Å, 1 B at 1.46 Å
N ×4 at 0.1750 0.9959 0.1122; neighbours 1 H at 1.02 Å, 3 B at 1.47–1.64 Å
Volume 221.1 Å³ per formula unit, formation energy -0.023 eV/atom

---

Relaxed crystal structures

### BNH6
Space group Cmc2_1 (No. 36), 32 atoms in the conventional cell
Cell: a = 5.977 Å, b = 6.664 Å, c = 6.092 Å
B ×4 at 0.5000 0.6488 0.2883
H ×4 at 0.5000 0.6904 0.9348
H ×8 at 0.6375 0.8695 0.0585
H ×4 at 0.5000 0.7605 0.4458
H ×8 at 0.1669 0.0443 0.2854
N ×4 at 0.5000 0.7800 0.0704
Volume 60.7 Å³ per formula unit, formation energy -0.279 eV/atom

### B3NH7
Space group P2_1/c (No. 14), 44 atoms in the conventional cell
Cell: a = 9.870 Å, b = 4.683 Å, c = 9.299 Å, β = 113.60 °
B ×4 at 0.8107 0.1501 0.2544
B ×4 at 0.6370 0.8638 0.1724
B ×4 at 0.8077 0.9039 0.3918
H ×4 at 0.8885 0.9047 0.3026
H ×4 at 0.8858 0.2887 0.2089
H ×4 at 0.7025 0.0670 0.1232
H ×4 at 0.6393 0.6735 0.0881
H ×4 at 0.5258 0.9644 0.1690
H ×4 at 0.6989 0.7313 0.3099
H ×4 at 0.8803 0.7610 0.5006
N ×4 at 0.7614 0.2067 0.3831
Volume 98.5 Å³ per formula unit, formation energy 0.193 eV/atom